## Crystal structure (calculated, from a machine-learned potential, ±3 kJ/mol per atom)

LaGaO3
Space group Pm-3m (No. 221), 5 atoms in the conventional cell
Cell: a = 3.859 Å
La ×1 at 0.0000 0.0000 0.0000; neighbours 12 O at 2.73 Å
Ga ×1 at 0.5000 0.5000 0.5000; neighbours 6 O at 1.93 Å
O ×3 at 0.5000 0.5000 0.0000; neighbours 2 Ga at 1.93 Å, 4 La at 2.73 Å
Volume 57.5 Å³ per formula unit, formation energy -1472 kJ/mol